Fe6O11F polymorphs (computed, ±3 kcal/mol)

1) Amm2, 178.3 Å³ per formula unit, relative energy 0.0 kcal/mol
   Fe: 4 to 6 O at 1.85–2.07 Å, 0 to 2 F at 2.02–2.15 Å
   O: 3 Fe at 1.85–2.07 Å
   F: 3 Fe at 2.02–2.15 Å
2) P1, 176.4 Å³ per formula unit, relative energy 3.6 kcal/mol
   Fe: 5 to 6 O at 1.82–2.04 Å, 0 to 1 F at 2.03–2.06 Å
   O: 3 Fe at 1.82–2.04 Å
   F: 3 Fe at 2.03–2.06 Å
3) Amm2, 179.2 Å³ per formula unit, relative energy 0.7 kcal/mol
   Fe: 4 to 6 O at 1.84–2.09 Å, 0 to 2 F at 2.00–2.10 Å
   O: 3 Fe at 1.84–2.09 Å
   F: 3 Fe at 2.00–2.10 Å
4) Cm, 179.2 Å³ per formula unit, relative energy 3.8 kcal/mol
   Fe: 5 to 6 O at 1.80–2.15 Å, 0 to 1 F at 1.98–2.15 Å
   O: 3 Fe at 1.80–2.15 Å
   F: 3 Fe at 1.98–2.15 Å

* * *

Fe6O7F5 polymorphs (±12 kJ/mol)

a) P1, 189.6 Å³ per formula unit, relative energy 35.8 kJ/mol; a = 4.559 Å, b = 5.502 Å, c = 7.574 Å, α = 86.5 °, β = 89.3 °, γ = 88.6 °
   Fe: 3 to 4 O at 1.82–2.08 Å, 2 to 3 F at 1.95–2.26 Å
   O: 3 Fe at 1.82–2.08 Å
   F: 3 Fe at 1.95–2.26 Å

b) P1, 191.1 Å³ per formula unit, relative energy 25.0 kJ/mol; a = 4.642 Å, b = 5.515 Å, c = 7.513 Å, α = 84.7 °, β = 88.1 °, γ = 86.8 °
   Fe: 3 to 5 O at 1.84–2.02 Å, 1 to 3 F at 1.94–2.32 Å
   O: 3 Fe at 1.84–2.02 Å
   F: 3 Fe at 1.94–2.32 Å

c) Pm, 190.6 Å³ per formula unit, relative energy 0.0 kJ/mol; a = 4.619 Å, b = 8.933 Å, c = 4.628 Å, β = 93.4 °
   Fe: 3 to 4 O at 1.85–1.98 Å, 2 to 3 F at 1.99–2.19 Å
   O: 3 Fe at 1.85–1.98 Å
   F: 3 Fe at 1.99–2.19 Å

d) P1, 188.4 Å³ per formula unit, relative energy 49.2 kJ/mol; a = 4.534 Å, b = 5.494 Å, c = 7.578 Å, α = 86.4 °, β = 88.9 °, γ = 89.8 °
   Fe: 3 to 4 O at 1.83–2.02 Å, 2 to 3 F at 1.94–2.14 Å
   O: 3 Fe at 1.83–2.02 Å
   F: 3 Fe at 1.94–2.14 Å

e) P1, 189.5 Å³ per formula unit, relative energy 40.1 kJ/mol; a = 4.576 Å, b = 5.494 Å, c = 7.578 Å, α = 84.8 °, β = 88.2 °, γ = 87.6 °
   Fe: 3 to 5 O at 1.83–2.05 Å, 1 to 3 F at 1.95–2.18 Å
   O: 3 Fe at 1.83–2.05 Å
   F: 3 Fe at 1.95–2.18 Å

f) P1, 190.8 Å³ per formula unit, relative energy 9.1 kJ/mol; a = 5.502 Å, b = 5.505 Å, c = 7.368 Å, α = 69.9 °, β = 70.0 °, γ = 70.3 °
   Fe: 3 to 5 O at 1.86–1.98 Å, 1 to 3 F at 1.97–2.27 Å
   O: 3 Fe at 1.86–1.98 Å
   F: 3 Fe at 1.97–2.27 Å

* * *

Fe6OF11 polymorphs

A) P1, 212.1 Å³ per formula unit, relative energy 19.7 kJ/mol
   Fe: 5 to 6 F at 1.97–2.20 Å, 0 to 1 O at 1.80–2.03 Å
   O: 3 Fe at 1.80–2.03 Å
   F: 3 Fe at 1.97–2.20 Å

B) Cm, 212.3 Å³ per formula unit, relative energy 17.1 kJ/mol
   Fe: 5 to 6 F at 1.97–2.24 Å, 0 to 1 O at 1.80–2.02 Å
   O: 3 Fe at 1.80–2.02 Å
   F: 3 Fe at 1.97–2.24 Å

C) Amm2, 211.4 Å³ per formula unit, relative energy 0.0 kJ/mol
   Fe: 0 to 2 O at 1.91–1.99 Å, 4 to 6 F at 1.97–2.20 Å
   O: 3 Fe at 1.91–1.99 Å
   F: 3 Fe at 1.97–2.20 Å

D) Cm, 212.1 Å³ per formula unit, relative energy 19.8 kJ/mol
   Fe: 5 to 6 F at 1.98–2.19 Å, 0 to 1 O at 1.80–2.04 Å
   O: 3 Fe at 1.80–2.04 Å
   F: 3 Fe at 1.98–2.19 Å

E) P1, 212.3 Å³ per formula unit, relative energy 17.1 kJ/mol
   Fe: 5 to 6 F at 1.97–2.22 Å, 0 to 1 O at 1.80–2.02 Å
   O: 3 Fe at 1.80–2.02 Å
   F: 3 Fe at 1.97–2.22 Å

* * *

Fe6Ti4O15 polymorphs (±4 kcal/mol)

a) P-1, 256.6 Å³ per formula unit, relative energy 0.0 kcal/mol; a = 7.423 Å, b = 8.761 Å, c = 9.049 Å, α = 80.6 °, β = 71.6 °, γ = 66.9 °
   Ti: 6 O at 1.84–2.13 Å
   Fe: 6 O at 1.93–2.22 Å
   O: 2 to 3 Fe at 1.93–2.22 Å, 1 to 2 Ti at 1.84–2.13 Å
b) P1, 255.5 Å³ per formula unit, relative energy 10.1 kcal/mol; a = 5.078 Å, b = 5.422 Å, c = 21.008 Å, α = 85.6 °, β = 89.8 °, γ = 62.5 °
   Ti: 6 O at 1.82–2.20 Å, 0 to 1 Fe at 2.84 Å, 0 to 1 Ti at 2.83 Å
   Fe: 6 O at 1.93–2.29 Å, 0 to 1 Ti at 2.84 Å
   O: 1 to 2 Ti at 1.82–2.20 Å, 2 to 3 Fe at 1.93–2.29 Å